# SrMnSb2 polymorphs (computed, machine-learned potential, ±7 meV/atom)

1) Pnma, 111.4 Å³ per formula unit, energy above the lowest 0 meV/atom
   Sr: 8 Sb at 3.37–3.44 Å, 4 Mn at 3.84–3.87 Å, 4 Sr at 4.38–4.42 Å
   Mn: 4 Sb at 2.77 Å, 4 Mn at 3.11 Å, 4 Sr at 3.84–3.87 Å
   Sb: 4 Mn at 2.77 Å, 4 Sr at 3.44 Å
   Sb: 4 Sb at 2.93–3.31 Å, 4 Sr at 3.37–3.42 Å

2) P2_1/m, 111.4 Å³ per formula unit, energy above the lowest 0 meV/atom
   Sr: 8 Sb at 3.37–3.44 Å, 4 Mn at 3.84–3.87 Å, 4 Sr at 4.38–4.42 Å
   Mn: 4 Sb at 2.77 Å, 4 Mn at 3.11 Å, 4 Sr at 3.84–3.87 Å
   Sb: 4 Sb at 2.93–3.31 Å, 4 Sr at 3.37–3.42 Å
   Sb: 4 Mn at 2.77 Å, 4 Sr at 3.44 Å


# Sr2QSbO6 (Pn-3), Q = La, Ce, Pr and Nd (±0.7 kcal/mol per atom)

compound,a (Å),formation energy from the elements (kcal/mol)
Sr2LaSbO6,8.454,-668
Sr2CeSbO6,8.410,-675
Sr2PrSbO6,8.388,-674
Sr2NdSbO6,8.366,-677


# Sr2LSbO6 (Fm-3m), L = Al, Ga and In

compound   a (Å)  volume per formula unit (Å³)  L–O distance (Å)  formation energy (kcal/mol)
Sr2AlSbO6  7.729  115.4                         1.91              -672
Sr2GaSbO6  7.830  120.0                         1.96              -598
Sr2InSbO6  8.092  132.5                         2.10              -573